# Crystal structures (calculated, ±0.04 eV per atom)

### RbNiC2N2Cl
Space group I4/mmm (No. 139), 28 atoms in the conventional cell
Cell: a = 7.101 Å, c = 10.836 Å
Rb ×4; neighbours 4 Cl at 3.56 Å, 8 N at 3.73 Å
Ni ×2; neighbours 4 C at 1.84 Å
Ni ×2; neighbours 4 N at 2.02 Å, 2 Cl at 2.45 Å
C ×8; neighbours 1 N at 1.16 Å, 1 Ni at 1.84 Å
N ×8; neighbours 1 C at 1.16 Å, 1 Ni at 2.02 Å, 4 Rb at 3.73 Å
Cl ×4; neighbours 1 Ni at 2.45 Å, 4 Rb at 3.56 Å
Volume 136.6 Å³ per formula unit, formation energy -3.17 eV per formula unit

### ReCN2SCl3O2
Space group P1 (No. 1), 40 atoms in the conventional cell
Cell: a = 6.340 Å, b = 10.833 Å, c = 12.266 Å, α = 90.02 °, β = 90.39 °, γ = 90.03 °
Re ×1; neighbours 2 O at 1.68 Å, 3 Cl at 2.29–2.31 Å
Re ×1; neighbours 2 O at 1.68 Å, 3 Cl at 2.29–2.32 Å
Re ×1; neighbours 2 O at 1.68 Å, 3 Cl at 2.29–2.31 Å
Re ×1; neighbours 2 O at 1.68 Å, 3 Cl at 2.29–2.32 Å
C ×1; neighbours 2 N at 1.17–1.35 Å
C ×1; neighbours 2 N at 1.17–1.34 Å
C ×1; neighbours 2 N at 1.17–1.35 Å
C ×1; neighbours 2 N at 1.17–1.34 Å
S ×1; neighbours 1 N at 1.58 Å
S ×1; neighbours 1 N at 1.58 Å
S ×1; neighbours 1 N at 1.58 Å
S ×1; neighbours 1 N at 1.58 Å
N ×1; neighbours 1 C at 1.35 Å, 1 S at 1.58 Å
N ×1; neighbours 1 C at 1.34 Å, 1 S at 1.58 Å
N ×1; neighbours 1 C at 1.35 Å, 1 S at 1.58 Å
N ×1; neighbours 1 C at 1.34 Å, 1 S at 1.58 Å
N ×1; neighbours 1 C at 1.17 Å
N ×1; neighbours 1 C at 1.17 Å
N ×1; neighbours 1 C at 1.17 Å
N ×1; neighbours 1 C at 1.17 Å
Cl ×1; neighbours 1 Re at 2.30 Å
Cl ×1; neighbours 1 Re at 2.30 Å
Cl ×1; neighbours 1 Re at 2.30 Å
Cl ×1; neighbours 1 Re at 2.30 Å
Cl ×1; neighbours 1 Re at 2.29 Å
Cl ×1; neighbours 1 Re at 2.29 Å
Cl ×1; neighbours 1 Re at 2.29 Å
Cl ×1; neighbours 1 Re at 2.29 Å
Cl ×1; neighbours 1 Re at 2.31 Å
Cl ×1; neighbours 1 Re at 2.32 Å
Cl ×1; neighbours 1 Re at 2.31 Å
Cl ×1; neighbours 1 Re at 2.32 Å
O ×1; neighbours 1 Re at 1.68 Å
O ×1; neighbours 1 Re at 1.68 Å
O ×1; neighbours 1 Re at 1.68 Å
O ×1; neighbours 1 Re at 1.68 Å
O ×1; neighbours 1 Re at 1.68 Å
O ×1; neighbours 1 Re at 1.68 Å
O ×1; neighbours 1 Re at 1.68 Å
O ×1; neighbours 1 Re at 1.68 Å
Volume 210.6 Å³ per formula unit, formation energy -1.79 eV per formula unit

### RhC4NCl4O2
Space group P-1 (No. 2), 24 atoms in the conventional cell
Cell: a = 6.940 Å, b = 7.795 Å, c = 8.604 Å, α = 79.67 °, β = 82.56 °, γ = 89.90 °
Rh ×2; neighbours 2 O at 1.70 Å, 3 Cl at 2.21–2.34 Å
C ×2; neighbours 2 C at 1.45–1.48 Å, 1 N at 1.65 Å
C ×2; neighbours 2 C at 1.45–1.49 Å, 1 N at 1.62 Å
C ×2; neighbours 2 C at 1.48 Å, 1 N at 1.65 Å
C ×2; neighbours 2 C at 1.45 Å, 1 N at 1.53 Å, 1 Cl at 1.67 Å
N ×2; neighbours 4 C at 1.53–1.65 Å
Cl ×2; neighbours 1 C at 1.67 Å
Cl ×2; neighbours 1 Rh at 2.21 Å
Cl ×2; neighbours 1 Rh at 2.33 Å
Cl ×2; neighbours 1 Rh at 2.34 Å
O ×2; neighbours 1 Rh at 1.71 Å
O ×2; neighbours 1 Rh at 1.70 Å
Volume 227.0 Å³ per formula unit, formation energy 10.71 eV per formula unit

### Ru2C7N10S10Cl8O6
Space group P-1 (No. 2), 86 atoms in the conventional cell
Cell: a = 10.019 Å, b = 11.273 Å, c = 16.304 Å, α = 83.87 °, β = 89.78 °, γ = 63.64 °
Ru ×2; neighbours 3 C at 1.89 Å, 3 Cl at 2.41–2.42 Å
Ru ×2; neighbours 3 C at 1.89 Å, 3 Cl at 2.41 Å
C ×2; neighbours 1 O at 1.14 Å, 1 Ru at 1.89 Å
C ×2; neighbours 1 O at 1.14 Å, 1 Ru at 1.89 Å
C ×2; neighbours 1 O at 1.14 Å, 1 Ru at 1.90 Å
C ×2; neighbours 1 O at 1.13 Å, 1 Ru at 1.90 Å
C ×2; neighbours 1 O at 1.13 Å, 1 Ru at 1.91 Å
C ×2; neighbours 1 O at 1.14 Å, 1 Ru at 1.90 Å
C ×2; neighbours 2 Cl at 1.71 Å
S ×2; neighbours 2 N at 1.57 Å
S ×2; neighbours 2 N at 1.57 Å
S ×2; neighbours 2 N at 1.57 Å
S ×2; neighbours 2 N at 1.57–1.58 Å
S ×2; neighbours 2 N at 1.56 Å
S ×2; neighbours 2 N at 1.56 Å
S ×2; neighbours 2 N at 1.57 Å
S ×2; neighbours 2 N at 1.56 Å
S ×2; neighbours 2 N at 1.56 Å
S ×2; neighbours 2 N at 1.56 Å
N ×2; neighbours 2 S at 1.58 Å
N ×2; neighbours 2 S at 1.58 Å
N ×2; neighbours 2 S at 1.56 Å
N ×2; neighbours 2 S at 1.56 Å
N ×2; neighbours 2 S at 1.57 Å
N ×2; neighbours 2 S at 1.56 Å
N ×2; neighbours 2 S at 1.57 Å
N ×2; neighbours 2 S at 1.57 Å
N ×2; neighbours 2 S at 1.56 Å
N ×2; neighbours 2 S at 1.56 Å
Cl ×2; neighbours 1 Ru at 2.42 Å
Cl ×2; neighbours 1 Ru at 2.42 Å
Cl ×2; neighbours 1 Ru at 2.42 Å
Cl ×2; neighbours 1 Ru at 2.42 Å
Cl ×2; neighbours 1 Ru at 2.41 Å
Cl ×2; neighbours 1 Ru at 2.41 Å
Cl ×2; neighbours 1 C at 1.71 Å
Cl ×2; neighbours 1 C at 1.71 Å
O ×2; neighbours 1 C at 1.14 Å
O ×2; neighbours 1 C at 1.14 Å
O ×2; neighbours 1 C at 1.14 Å
O ×2; neighbours 1 C at 1.13 Å
O ×2; neighbours 1 C at 1.13 Å
O ×2; neighbours 1 C at 1.14 Å
Volume 819.3 Å³ per formula unit, formation energy -0.49 eV per formula unit

### C4N8TeS4Cl2O2
Space group P1 (No. 1), 42 atoms in the conventional cell
Cell: a = 7.015 Å, b = 9.276 Å, c = 11.639 Å, α = 89.92 °, β = 89.91 °, γ = 74.50 °
Te ×1; neighbours 3 N at 1.94–2.37 Å, 1 O at 2.42 Å, 1 S at 2.57 Å
Te ×1; neighbours 3 N at 1.94–2.37 Å, 1 O at 2.42 Å, 1 S at 2.57 Å
C ×1; neighbours 2 N at 1.27–1.40 Å, 1 S at 1.84 Å
C ×1; neighbours 2 N at 1.29–1.34 Å, 1 S at 1.79 Å
C ×1; neighbours 2 N at 1.29–1.34 Å, 1 S at 1.79 Å
C ×1; neighbours 2 N at 1.27–1.40 Å, 1 S at 1.84 Å
C ×1; neighbours 2 N at 1.17–1.32 Å
C ×1; neighbours 2 N at 1.17–1.32 Å
C ×1; neighbours 2 N at 1.17–1.32 Å
C ×1; neighbours 2 N at 1.17–1.32 Å
S ×1; neighbours 1 O at 1.46 Å, 1 C at 1.84 Å, 1 S at 2.39 Å
S ×1; neighbours 1 O at 1.52 Å, 1 C at 1.79 Å
S ×1; neighbours 1 O at 1.52 Å, 1 C at 1.79 Å
S ×1; neighbours 1 O at 1.46 Å, 1 C at 1.84 Å, 1 S at 2.39 Å
S ×1; neighbours 1 N at 1.61 Å, 1 S at 2.39 Å, 1 Te at 2.57 Å
S ×1; neighbours 2 N at 1.56–1.64 Å
S ×1; neighbours 2 N at 1.56–1.63 Å
S ×1; neighbours 1 N at 1.61 Å, 1 S at 2.39 Å, 1 Te at 2.57 Å
N ×1; neighbours 1 C at 1.40 Å, 1 S at 1.63 Å, 1 Te at 2.37 Å
N ×1; neighbours 1 C at 1.29 Å, 1 Te at 1.94 Å
N ×1; neighbours 1 C at 1.29 Å, 1 Te at 1.94 Å
N ×1; neighbours 1 C at 1.40 Å, 1 S at 1.64 Å, 1 Te at 2.37 Å
N ×1; neighbours 1 C at 1.27 Å, 1 Cl at 1.70 Å
N ×1; neighbours 1 C at 1.34 Å, 1 Cl at 1.71 Å, 1 Te at 2.15 Å
N ×1; neighbours 1 C at 1.34 Å, 1 Cl at 1.71 Å, 1 Te at 2.15 Å
N ×1; neighbours 1 C at 1.27 Å, 1 Cl at 1.70 Å
N ×1; neighbours 1 C at 1.32 Å, 1 S at 1.61 Å
N ×1; neighbours 1 C at 1.32 Å, 1 S at 1.56 Å
N ×1; neighbours 1 C at 1.32 Å, 1 S at 1.56 Å
N ×1; neighbours 1 C at 1.32 Å, 1 S at 1.61 Å
N ×1; neighbours 1 C at 1.17 Å
N ×1; neighbours 1 C at 1.17 Å
N ×1; neighbours 1 C at 1.17 Å
N ×1; neighbours 1 C at 1.17 Å
Cl ×1; neighbours 1 N at 1.70 Å
Cl ×1; neighbours 1 N at 1.71 Å
Cl ×1; neighbours 1 N at 1.71 Å
Cl ×1; neighbours 1 N at 1.70 Å
O ×1; neighbours 1 S at 1.46 Å
O ×1; neighbours 1 S at 1.52 Å, 1 Te at 2.42 Å
O ×1; neighbours 1 S at 1.52 Å, 1 Te at 2.42 Å
O ×1; neighbours 1 S at 1.46 Å
Volume 364.9 Å³ per formula unit, formation energy 10.68 eV per formula unit

### C4N8TeS4Cl2O2
Space group Pc (No. 7), 42 atoms in the conventional cell
Cell: a = 7.128 Å, b = 12.453 Å, c = 9.537 Å, β = 93.08 °
Te ×2; neighbours 3 S at 2.49–2.84 Å
C ×2; neighbours 1 N at 1.17 Å, 1 S at 1.68 Å
C ×2; neighbours 1 N at 1.17 Å, 1 S at 1.68 Å
C ×2; neighbours 2 N at 1.16–1.35 Å
C ×2; neighbours 2 N at 1.17–1.33 Å
S ×2; neighbours 1 C at 1.68 Å, 1 Te at 2.52 Å
S ×2; neighbours 1 C at 1.68 Å, 1 Te at 2.84 Å
S ×2; neighbours 1 N at 1.67 Å, 1 Cl at 2.04 Å
S ×2; neighbours 1 N at 1.59 Å, 1 Cl at 2.13 Å, 1 Te at 2.49 Å
N ×2; neighbours 1 O at 1.17 Å, 1 N at 1.48 Å
N ×2; neighbours 1 O at 1.10 Å
N ×2; neighbours 1 C at 1.17 Å
N ×2; neighbours 1 C at 1.17 Å
N ×2; neighbours 1 C at 1.16 Å
N ×2; neighbours 1 C at 1.17 Å
N ×2; neighbours 1 C at 1.35 Å, 1 N at 1.48 Å, 1 S at 1.67 Å
N ×2; neighbours 1 C at 1.33 Å, 1 S at 1.59 Å
Cl ×2; neighbours 1 S at 2.13 Å
Cl ×2; neighbours 1 S at 2.04 Å
O ×2; neighbours 1 N at 1.17 Å
O ×2; neighbours 1 N at 1.10 Å
Volume 422.7 Å³ per formula unit, formation energy 10.01 eV per formula unit

### UC4NSClO8
Space group P2_1 (No. 4), 32 atoms in the conventional cell
Cell: a = 7.714 Å, b = 6.950 Å, c = 10.889 Å, β = 106.76 °
U ×2; neighbours 5 O at 1.77–2.30 Å, 1 C at 2.61 Å
C ×2; neighbours 1 N at 1.18 Å
C ×2; neighbours 2 C at 1.40 Å, 1 U at 2.61 Å
C ×2; neighbours 1 N at 1.33 Å, 2 C at 1.34–1.40 Å
C ×2; neighbours 2 C at 1.34–1.40 Å, 1 Cl at 1.64 Å
S ×2; neighbours 4 O at 1.42–1.50 Å
N ×2; neighbours 2 C at 1.18–1.33 Å
Cl ×2; neighbours 1 C at 1.64 Å
O ×2; neighbours 1 U at 1.77 Å
O ×2; neighbours 1 U at 1.77 Å
O ×2; neighbours 1 S at 1.49 Å, 1 U at 2.29 Å
O ×2; neighbours 1 S at 1.50 Å, 1 U at 2.30 Å
O ×2; neighbours 1 S at 1.42 Å
O ×2; neighbours 1 S at 1.49 Å, 1 U at 2.29 Å
O ×2; neighbours 1 O at 1.21 Å
O ×2; neighbours 1 O at 1.21 Å
Volume 279.5 Å³ per formula unit, formation energy -12.33 eV per formula unit

### C2NSeClO2
Space group P-1 (No. 2), 28 atoms in the conventional cell
Cell: a = 6.332 Å, b = 6.557 Å, c = 14.126 Å, α = 89.79 °, β = 89.78 °, γ = 61.33 °
C ×2; neighbours 1 O at 1.19 Å, 1 C at 1.46 Å, 1 Se at 2.05 Å
C ×2; neighbours 1 O at 1.19 Å, 1 C at 1.46 Å, 1 Se at 2.05 Å
C ×2; neighbours 1 N at 1.16 Å, 1 C at 1.46 Å
C ×2; neighbours 1 N at 1.16 Å, 1 C at 1.46 Å
Se ×2; neighbours 1 O at 1.63 Å, 1 C at 2.05 Å, 1 Cl at 2.18 Å
Se ×2; neighbours 1 O at 1.63 Å, 1 C at 2.05 Å, 1 Cl at 2.18 Å
N ×2; neighbours 1 C at 1.16 Å
N ×2; neighbours 1 C at 1.16 Å
Cl ×2; neighbours 1 Se at 2.18 Å
Cl ×2; neighbours 1 Se at 2.18 Å
O ×2; neighbours 1 C at 1.19 Å
O ×2; neighbours 1 C at 1.19 Å
O ×2; neighbours 1 Se at 1.63 Å
O ×2; neighbours 1 Se at 1.63 Å
Volume 128.6 Å³ per formula unit, formation energy -0.47 eV per formula unit

* * *

# Crystal structure (±0.7 kcal/mol per atom)

### Si6C8N2Cl4O3
Space group P1 (No. 1), 92 atoms in the conventional cell
Cell: a = 7.450 Å, b = 15.357 Å, c = 17.173 Å, α = 92.88 °, β = 90.13 °, γ = 90.04 °
Si: neighbours 0 to 2 O at 1.61 Å, 0 to 2 N at 1.70–1.77 Å, 0 to 1 Si at 2.41 Å, 0 to 2 Cl at 2.00 Å, 0 to 3 C at 1.80–2.18 Å
C: neighbours 1 to 2 C at 1.27–1.40 Å, 1 Si at 1.80–2.18 Å
N: neighbours 3 Si at 1.70–1.77 Å
Cl: neighbours 1 Si at 2.00 Å
O: neighbours 2 Si at 1.61 Å
Volume 490.5 Å³ per formula unit, formation energy −237 kcal/mol